Relaxed crystal structure (computed, from a machine-learned potential, ±0.03 eV per atom)

MnPO4
Space group P3_121 (No. 152), 18 atoms in the conventional cell
Cell: a = 4.906 Å, c = 11.218 Å
Mn ×3 at 0.0000 0.4255 0.1667; neighbours 4 O at 1.82–1.93 Å
P ×3 at 0.0000 0.4130 0.6667; neighbours 4 O at 1.52–1.54 Å
O ×6 at 0.0951 0.6409 0.7732; neighbours 1 P at 1.54 Å, 1 Mn at 1.82 Å
O ×6 at 0.0988 0.7203 0.2959; neighbours 1 P at 1.52 Å, 1 Mn at 1.93 Å
Volume 77.9 Å³ per formula unit, formation energy -13.25 eV per formula unit
Same arrangement of atoms: GaPO4, GaAsO4, FePO4